Isostructural V2QRe, Q = Cr, Mo and W, Fm-3m (No. 225) (computed, ±1.2 kcal/mol per atom)

compound,a (Å),volume per formula unit (Å³),energy of formation (kcal/mol)
V2CrRe,5.962,53.0,-22
V2MoRe,6.082,56.3,-24
V2WRe,6.091,56.5,-20

---

Isostructural Tl3PbL5, L = Cl, Br and I, P2_12_12_1 (No. 19) (±0.03 eV per atom)

compound  a (Å)  b (Å)  c (Å)   volume per formula unit (Å³)  L–Pb distance (Å)  formation energy (eV per formula unit)
Tl3PbCl5  8.160  8.563  14.631  255.6                         2.74               -10.14
Tl3PbBr5  8.403  8.967  15.173  285.8                         2.89               -8.03
Tl3PbI5   8.804  9.540  15.969  335.3                         3.12               -5.72

---

Isostructural TlRF3, R = Mn, Fe, Co and Zn, Pm-3m (No. 221) (±0.03 eV/atom)

| compound | a (Å) | R–F distance (Å) | energy of formation (eV/atom) |
| --- | --- | --- | --- |
| TlMnF3 | 4.224 | 2.11 | -2.519 |
| TlFeF3 | 4.158 | 2.08 | -2.194 |
| TlCoF3 | 4.121 | 2.06 | -2.109 |
| TlZnF3 | 4.104 | 2.05 | -2.316 |